Crystal structures (computed, machine-learned potential, ±0.05 eV/atom)

KZnHCl3
Space group P2_12_12_1 (No. 19), 24 atoms in the conventional cell
Cell: a = 6.312 Å, b = 8.062 Å, c = 11.709 Å
K ×4 at 0.2110 0.5207 0.4797; neighbours 7 Cl at 3.07–3.37 Å
Zn ×4 at 0.2471 0.9439 0.7382; neighbours 1 H at 1.85 Å, 3 Cl at 2.20–2.26 Å
H ×4 at 0.0985 0.1414 0.7362; neighbours 1 Zn at 1.85 Å
Cl ×4 at 0.0799 0.4966 0.2224; neighbours 1 Zn at 2.20 Å, 2 K at 3.13 Å
Cl ×4 at 0.1946 0.8866 0.5534; neighbours 1 Zn at 2.24 Å, 3 K at 3.07–3.37 Å
Cl ×4 at 0.0605 0.7874 0.8634; neighbours 1 Zn at 2.26 Å, 2 K at 3.14–3.18 Å
Volume 149.0 Å³ per formula unit, formation energy -1.074 eV/atom

Na14Ga3Nb5Si12O48
Space group P1 (No. 1), 246 atoms in the conventional cell
Cell: a = 8.910 Å, b = 15.419 Å, c = 21.686 Å, α = 89.76 °, β = 89.92 °, γ = 89.96 °
Na: neighbours 6 to 8 O at 2.29–3.05 Å
Nb: neighbours 6 O at 1.88–2.06 Å
Ga: neighbours 6 O at 1.90–2.09 Å
Si: neighbours 4 O at 1.58–1.66 Å
O: neighbours 1 Si at 1.58–1.66 Å, 0 to 1 Nb at 1.88–2.06 Å, 0 to 1 Ga at 1.90–2.09 Å, 0 to 3 Na at 2.29–3.05 Å
Volume 993.1 Å³ per formula unit, formation energy -2.768 eV/atom

Mg3Si4
Space group P1 (No. 1), 28 atoms in the conventional cell
Cell: a = 6.813 Å, b = 6.941 Å, c = 11.804 Å, α = 76.66 °, β = 84.22 °, γ = 73.49 °
Mg ×1 at 0.2973 0.7455 0.4645; neighbours 6 Si at 2.70–3.11 Å, 5 Mg at 3.05–3.29 Å
Mg ×1 at 0.5880 0.0643 0.3950; neighbours 6 Si at 2.68–3.11 Å, 4 Mg at 3.01–3.46 Å
Mg ×1 at 0.1017 0.0087 0.9104; neighbours 5 Si at 2.73–2.95 Å, 5 Mg at 3.20–3.49 Å
Mg ×1 at 0.9967 0.6510 0.1102; neighbours 7 Si at 2.70–3.02 Å, 5 Mg at 3.10–3.52 Å
Mg ×1 at 0.8003 0.7953 0.8026; neighbours 5 Si at 2.66–3.07 Å, 4 Mg at 3.11–3.46 Å
Mg ×1 at 0.6670 0.3718 0.8382; neighbours 8 Si at 2.65–3.12 Å, 4 Mg at 3.24–3.34 Å
Mg ×1 at 0.0528 0.1839 0.3385; neighbours 6 Si at 2.72–3.03 Å, 5 Mg at 3.13–3.46 Å
Mg ×1 at 0.9285 0.6737 0.3707; neighbours 5 Si at 2.78–2.94 Å, 6 Mg at 3.03–3.36 Å
Mg ×1 at 0.6627 0.3602 0.5259; neighbours 6 Si at 2.75–2.95 Å, 5 Mg at 3.01–3.42 Å
Mg ×1 at 0.9827 0.5072 0.6299; neighbours 5 Si at 2.66–2.93 Å, 5 Mg at 3.03–3.29 Å
Mg ×1 at 0.5162 0.6345 0.0476; neighbours 7 Si at 2.67–3.06 Å, 5 Mg at 3.32–3.52 Å
Mg ×1 at 0.2996 0.2109 0.0945; neighbours 8 Si at 2.70–2.98 Å, 3 Mg at 3.18–3.40 Å
Si ×1 at 0.4969 0.0146 0.9265; neighbours 2 Si at 2.34–2.42 Å, 5 Mg at 2.67–2.96 Å
Si ×1 at 0.8609 0.2726 0.1272; neighbours 3 Si at 2.38–2.42 Å, 4 Mg at 2.79–2.98 Å
Si ×1 at 0.2720 0.3636 0.4668; neighbours 2 Si at 2.42 Å, 6 Mg at 2.70–2.91 Å
Si ×1 at 0.9158 0.9470 0.5295; neighbours 1 Si at 2.40 Å, 6 Mg at 2.69–2.94 Å
Si ×1 at 0.3022 0.5553 0.7208; neighbours 3 Si at 2.35–2.43 Å, 3 Mg at 2.66–3.01 Å
Si ×1 at 0.2402 0.5922 0.9148; neighbours 2 Si at 2.35–2.40 Å, 5 Mg at 2.68–3.03 Å
Si ×1 at 0.6880 0.4713 0.2690; neighbours 3 Si at 2.42–2.51 Å, 6 Mg at 2.77–3.10 Å
Si ×1 at 0.5800 0.8442 0.2372; neighbours 3 Si at 2.43–2.50 Å, 4 Mg at 2.68–3.06 Å
Si ×1 at 0.4595 0.1959 0.7334; neighbours 3 Si at 2.34–2.40 Å, 3 Mg at 2.66–3.07 Å
Si ×1 at 0.3005 0.0551 0.6166; neighbours 4 Si at 2.36–2.46 Å, 2 Mg at 3.11 Å
Si ×1 at 0.7303 0.0276 0.0640; neighbours 3 Si at 2.41–2.44 Å, 4 Mg at 2.70–3.12 Å
Si ×1 at 0.9782 0.4161 0.9383; neighbours 2 Si at 2.38–2.40 Å, 5 Mg at 2.65–2.91 Å
Si ×1 at 0.5615 0.7240 0.6265; neighbours 2 Si at 2.43–2.46 Å, 5 Mg at 2.71–3.05 Å
Si ×1 at 0.9421 0.1069 0.6851; neighbours 2 Si at 2.40–2.45 Å, 5 Mg at 2.66–3.01 Å
Si ×1 at 0.3366 0.4280 0.2583; neighbours 3 Si at 2.42–2.55 Å, 5 Mg at 2.78–2.91 Å
Si ×1 at 0.2248 0.8193 0.2242; neighbours 2 Si at 2.50–2.55 Å, 6 Mg at 2.78–3.03 Å
Volume 130.1 Å³ per formula unit, formation energy 0.114 eV/atom

Zn3Sn2Si4O14
Space group Cc (No. 9), 92 atoms in the conventional cell
Cell: a = 16.121 Å, b = 8.766 Å, c = 9.719 Å, β = 122.80 °
Zn ×4 at 0.6894 0.4038 0.9450; neighbours 3 O at 1.93–2.24 Å, 1 Sn at 2.55 Å
Zn ×4 at 0.3524 0.3608 0.6108; neighbours 4 O at 1.95–2.22 Å
Zn ×4 at 0.4805 0.9251 0.2197; neighbours 4 O at 1.95–2.08 Å
Si ×4 at 0.3112 0.1923 0.2931; neighbours 4 O at 1.59–1.65 Å
Si ×4 at 0.8669 0.6412 0.8782; neighbours 4 O at 1.62–1.67 Å
Si ×4 at 0.1807 0.6997 0.1944; neighbours 4 O at 1.60–1.62 Å
Si ×4 at 0.1162 0.3786 0.0890; neighbours 4 O at 1.60–1.63 Å
Sn ×4 at 0.4941 0.2928 0.2455; neighbours 6 O at 1.95–2.13 Å
Sn ×4 at 0.0706 0.0592 0.1379; neighbours 5 O at 2.00–2.78 Å, 1 Zn at 2.55 Å
O ×4 at 0.5379 0.1981 0.6245; neighbours 1 Si at 1.62 Å, 1 Zn at 1.95 Å, 1 Sn at 2.18 Å
O ×4 at 0.4373 0.5145 0.5994; neighbours 1 Zn at 1.97 Å, 2 Sn at 2.07 Å
O ×4 at 0.5600 0.9055 0.8924; neighbours 1 Si at 1.63 Å, 1 Zn at 2.08 Å, 1 Sn at 2.13 Å
O ×4 at 0.5884 0.6989 0.6644; neighbours 1 Si at 1.62 Å, 2 Sn at 2.06–2.28 Å
O ×4 at 0.2787 0.7561 0.3631; neighbours 2 Si at 1.62 Å
O ×4 at 0.8913 0.2028 0.7931; neighbours 1 Si at 1.59 Å, 1 Sn at 1.95 Å
O ×4 at 0.7064 0.2390 0.6469; neighbours 2 Si at 1.62 Å, 1 Sn at 2.78 Å
O ×4 at 0.6595 0.9765 0.7086; neighbours 2 Si at 1.60 Å
O ×4 at 0.5754 0.4433 0.4364; neighbours 2 Sn at 2.00–2.07 Å, 1 Zn at 2.24 Å
O ×4 at 0.2057 0.7123 0.0556; neighbours 1 Si at 1.61 Å, 2 Zn at 1.93–2.22 Å
O ×4 at 0.3179 0.0102 0.2562; neighbours 2 Si at 1.65 Å
O ×4 at 0.3193 0.1862 0.4653; neighbours 1 Si at 1.61 Å, 2 Zn at 1.95–2.14 Å
O ×4 at 0.4339 0.1094 0.0741; neighbours 1 Si at 1.63 Å, 1 Zn at 2.01 Å, 1 Sn at 2.13 Å
O ×4 at 0.4262 0.2213 0.8063; neighbours 1 Si at 1.62 Å, 2 Zn at 1.98–2.02 Å
Volume 288.6 Å³ per formula unit, formation energy -2.387 eV/atom